# Crystal structures (computed, machine-learned potential, ±3 kJ/mol per atom)

La9Mn10O30
Space group P1 (No. 1), 49 atoms in the conventional cell
Cell: a = 7.770 Å, b = 9.382 Å, c = 9.423 Å, α = 80.51 °, β = 65.99 °, γ = 66.00 °
La ×1; neighbours 12 O at 2.46–3.07 Å
La ×1; neighbours 12 O at 2.48–3.05 Å
La ×1; neighbours 12 O at 2.43–2.99 Å
La ×1; neighbours 12 O at 2.47–3.05 Å
La ×1; neighbours 12 O at 2.48–3.04 Å
La ×1; neighbours 12 O at 2.44–3.14 Å
La ×1; neighbours 12 O at 2.45–3.01 Å
La ×1; neighbours 12 O at 2.47–3.10 Å
La ×1; neighbours 12 O at 2.46–3.03 Å
Mn ×1; neighbours 6 O at 1.91–1.97 Å
Mn ×1; neighbours 6 O at 1.93–1.98 Å
Mn ×1; neighbours 6 O at 1.91–1.96 Å
Mn ×1; neighbours 6 O at 1.93–1.96 Å
Mn ×1; neighbours 6 O at 1.93–1.95 Å
Mn ×1; neighbours 6 O at 1.91–1.98 Å
Mn ×1; neighbours 6 O at 1.94–1.98 Å
Mn ×1; neighbours 6 O at 1.90–1.97 Å
Mn ×1; neighbours 6 O at 1.91–1.98 Å
Mn ×1; neighbours 6 O at 1.93–1.97 Å
O ×1; neighbours 2 Mn at 1.94–1.96 Å, 3 La at 2.52–2.80 Å
O ×1; neighbours 2 Mn at 1.93 Å, 3 La at 2.45–3.00 Å
O ×1; neighbours 2 Mn at 1.93–1.95 Å, 3 La at 2.43–2.83 Å
O ×1; neighbours 2 Mn at 1.94 Å, 3 La at 2.46–2.86 Å
O ×1; neighbours 2 Mn at 1.94 Å, 3 La at 2.55–2.73 Å
O ×1; neighbours 2 Mn at 1.96 Å, 4 La at 2.53–3.01 Å
O ×1; neighbours 2 Mn at 1.93–1.98 Å, 4 La at 2.51–3.05 Å
O ×1; neighbours 2 Mn at 1.95–1.96 Å, 4 La at 2.50–2.95 Å
O ×1; neighbours 2 Mn at 1.94–1.98 Å, 4 La at 2.48–3.10 Å
O ×1; neighbours 2 Mn at 1.93–1.97 Å, 4 La at 2.47–3.14 Å
O ×1; neighbours 2 Mn at 1.93–1.97 Å, 4 La at 2.49–2.98 Å
O ×1; neighbours 2 Mn at 1.95 Å, 4 La at 2.50–2.97 Å
O ×1; neighbours 2 Mn at 1.93–1.98 Å, 4 La at 2.48–3.07 Å
O ×1; neighbours 2 Mn at 1.95 Å, 4 La at 2.53–2.91 Å
O ×1; neighbours 2 Mn at 1.95 Å, 3 La at 2.50–2.72 Å
O ×1; neighbours 2 Mn at 1.95 Å, 4 La at 2.58–3.05 Å
O ×1; neighbours 2 Mn at 1.95 Å, 4 La at 2.60–2.87 Å
O ×1; neighbours 2 Mn at 1.93–1.96 Å, 3 La at 2.48–2.94 Å
O ×1; neighbours 2 Mn at 1.93–1.97 Å, 4 La at 2.50–3.08 Å
O ×1; neighbours 2 Mn at 1.94 Å, 3 La at 2.44–2.97 Å
O ×1; neighbours 2 Mn at 1.93–1.98 Å, 4 La at 2.51–3.04 Å
O ×1; neighbours 2 Mn at 1.93–1.96 Å, 4 La at 2.46–2.99 Å
O ×1; neighbours 2 Mn at 1.90 Å, 3 La at 2.60–2.79 Å
O ×1; neighbours 2 Mn at 1.91 Å, 3 La at 2.55–2.84 Å
O ×1; neighbours 2 Mn at 1.95 Å, 4 La at 2.56–2.89 Å
O ×1; neighbours 2 Mn at 1.94 Å, 3 La at 2.49–2.82 Å
O ×1; neighbours 2 Mn at 1.95 Å, 4 La at 2.47–2.99 Å
O ×1; neighbours 2 Mn at 1.91–1.94 Å, 3 La at 2.48–2.95 Å
O ×1; neighbours 2 Mn at 1.95 Å, 4 La at 2.47–3.03 Å
O ×1; neighbours 2 Mn at 1.95 Å, 4 La at 2.56–2.87 Å
Volume 573.2 Å³ per formula unit, formation energy -13669 kJ/mol

LaMn7O12
Space group C2/m (No. 12), 40 atoms in the conventional cell
Cell: a = 10.499 Å, b = 7.347 Å, c = 7.496 Å, β = 134.40 °
La ×2; neighbours 12 O at 2.60–2.72 Å
Mn ×4; neighbours 6 O at 1.90–2.10 Å
Mn ×4; neighbours 6 O at 1.91–2.12 Å
Mn ×2; neighbours 4 O at 1.92–1.94 Å
Mn ×2; neighbours 4 O at 1.91 Å
Mn ×2; neighbours 4 O at 1.91 Å
O ×8; neighbours 3 Mn at 1.91–2.10 Å, 1 La at 2.68 Å
O ×8; neighbours 3 Mn at 1.90–2.12 Å, 1 La at 2.62 Å
O ×4; neighbours 3 Mn at 1.92–1.97 Å, 1 La at 2.72 Å
O ×4; neighbours 3 Mn at 1.94–1.98 Å, 1 La at 2.60 Å
Volume 206.5 Å³ per formula unit, formation energy -4402 kJ/mol

La11Mn12O36
Space group Pmmn (No. 59), 118 atoms in the conventional cell
Cell: a = 7.694 Å, b = 23.085 Å, c = 7.791 Å
La ×4; neighbours 12 O at 2.44–3.02 Å
La ×4; neighbours 12 O at 2.46–3.20 Å
La ×2; neighbours 12 O at 2.45–2.91 Å
La ×2; neighbours 12 O at 2.53–3.09 Å
La ×4; neighbours 12 O at 2.44–3.10 Å
La ×2; neighbours 12 O at 2.51–3.07 Å
La ×4; neighbours 12 O at 2.46–3.07 Å
Mn ×8; neighbours 6 O at 1.93–1.98 Å
Mn ×4; neighbours 6 O at 1.93–1.97 Å
Mn ×8; neighbours 6 O at 1.92–1.99 Å
Mn ×4; neighbours 6 O at 1.94–1.97 Å
O ×4; neighbours 2 Mn at 1.93 Å, 3 La at 2.46–2.92 Å
O ×4; neighbours 2 Mn at 1.96 Å, 4 La at 2.44–3.10 Å
O ×4; neighbours 2 Mn at 1.96 Å, 4 La at 2.46–3.07 Å
O ×4; neighbours 2 Mn at 1.93 Å, 3 La at 2.51–2.91 Å
O ×8; neighbours 2 Mn at 1.93–1.98 Å, 4 La at 2.51–3.02 Å
O ×8; neighbours 2 Mn at 1.96 Å, 4 La at 2.52–3.07 Å
O ×8; neighbours 2 Mn at 1.93 Å, 3 La at 2.58–2.75 Å
O ×8; neighbours 2 Mn at 1.97 Å, 4 La at 2.54–2.90 Å
O ×8; neighbours 2 Mn at 1.94–1.99 Å, 4 La at 2.53–3.01 Å
O ×4; neighbours 2 Mn at 1.92 Å, 3 La at 2.45–3.09 Å
O ×4; neighbours 2 Mn at 1.97 Å, 4 La at 2.46–3.20 Å
O ×4; neighbours 2 Mn at 1.95 Å, 4 La at 2.53–2.99 Å
O ×4; neighbours 2 Mn at 1.95 Å, 3 La at 2.44–2.87 Å
Volume 691.9 Å³ per formula unit, formation energy -16563 kJ/mol

La4MnO8
Space group I4_1/amd (No. 141), 52 atoms in the conventional cell
Cell: a = 5.304 Å, c = 25.443 Å
La ×8; neighbours 9 O at 2.27–2.73 Å
La ×8; neighbours 9 O at 2.51–2.74 Å
Mn ×4; neighbours 6 O at 1.83–2.05 Å
O ×8; neighbours 5 La at 2.27–2.74 Å
O ×8; neighbours 1 Mn at 2.05 Å, 5 La at 2.63–2.68 Å
O ×16; neighbours 1 Mn at 1.83 Å, 4 La at 2.51–2.55 Å
Volume 178.9 Å³ per formula unit, formation energy -4109 kJ/mol

La8Mn9O27
Space group C2/c (No. 15), 176 atoms in the conventional cell
Cell: a = 9.376 Å, b = 16.410 Å, c = 13.362 Å, β = 90.51 °
La ×8; neighbours 12 O at 2.47–3.09 Å
La ×4; neighbours 12 O at 2.48–2.97 Å
La ×8; neighbours 12 O at 2.46–3.04 Å
La ×8; neighbours 12 O at 2.45–3.02 Å
La ×4; neighbours 12 O at 2.45–3.01 Å
Mn ×8; neighbours 6 O at 1.92–1.96 Å
Mn ×8; neighbours 6 O at 1.94–1.98 Å
Mn ×8; neighbours 6 O at 1.91–1.97 Å
Mn ×4; neighbours 6 O at 1.92 Å
Mn ×8; neighbours 6 O at 1.92–1.99 Å
O ×4; neighbours 2 Mn at 1.95 Å, 4 La at 2.52–2.97 Å
O ×8; neighbours 2 Mn at 1.95 Å, 4 La at 2.50–2.97 Å
O ×8; neighbours 2 Mn at 1.95 Å, 4 La at 2.50–3.02 Å
O ×8; neighbours 2 Mn at 1.91–1.94 Å, 3 La at 2.46–2.93 Å
O ×8; neighbours 2 Mn at 1.92 Å, 3 La at 2.63–2.79 Å
O ×4; neighbours 2 Mn at 1.95 Å, 3 La at 2.45–2.68 Å
O ×8; neighbours 2 Mn at 1.92–1.97 Å, 4 La at 2.51–3.01 Å
O ×8; neighbours 2 Mn at 1.93 Å, 3 La at 2.45–2.88 Å
O ×8; neighbours 2 Mn at 1.94–1.96 Å, 4 La at 2.49–3.01 Å
O ×8; neighbours 2 Mn at 1.94–1.96 Å, 4 La at 2.48–2.97 Å
O ×8; neighbours 2 Mn at 1.93–1.95 Å, 3 La at 2.48–2.70 Å
O ×4; neighbours 2 Mn at 1.92 Å, 3 La at 2.64–2.79 Å
O ×8; neighbours 2 Mn at 1.92–1.95 Å, 3 La at 2.47–2.92 Å
O ×8; neighbours 2 Mn at 1.92–1.99 Å, 4 La at 2.49–3.09 Å
O ×8; neighbours 2 Mn at 1.93–1.98 Å, 4 La at 2.47–3.04 Å
Volume 514.0 Å³ per formula unit, formation energy -12226 kJ/mol

LaMnO3
Space group P-1 (No. 2), 20 atoms in the conventional cell
Cell: a = 5.160 Å, b = 5.436 Å, c = 9.887 Å, α = 90.51 °, β = 104.26 °, γ = 92.70 °
La ×2; neighbours 7 O at 2.36–2.69 Å
La ×2; neighbours 9 O at 2.34–3.40 Å
Mn ×1; neighbours 6 O at 1.89–2.19 Å, 2 Mn at 2.58 Å
Mn ×1; neighbours 6 O at 1.91–2.30 Å, 2 Mn at 2.58 Å
Mn ×1; neighbours 6 O at 1.90–2.20 Å, 2 Mn at 2.58 Å
Mn ×1; neighbours 6 O at 1.91–2.34 Å, 2 Mn at 2.58 Å
O ×2; neighbours 2 Mn at 1.95 Å, 2 La at 2.41–2.49 Å
O ×2; neighbours 2 Mn at 1.93 Å, 3 La at 2.59–2.72 Å
O ×2; neighbours 2 Mn at 1.90–2.30 Å, 4 La at 2.55–3.40 Å
O ×2; neighbours 2 Mn at 1.89–2.34 Å, 2 La at 2.36–2.41 Å
O ×2; neighbours 2 Mn at 1.91–2.20 Å, 3 La at 2.49–2.78 Å
O ×2; neighbours 2 Mn at 1.91–2.19 Å, 2 La at 2.34–2.47 Å
Volume 67.1 Å³ per formula unit, formation energy -1371 kJ/mol